Crystal structures (calculated, from a machine-learned potential, ±0.7 kcal/mol per atom)

### ErVO2
Space group I4_1/amd (No. 141), 32 atoms in the conventional cell, origin choice 2
Cell: a = 6.051 Å, c = 11.289 Å
Er ×8 at 0.0000 0.5000 0.5000; neighbours 6 O at 2.28 Å
V ×8 at 0.5000 0.0000 0.5000; neighbours 4 O at 2.13 Å
O ×16 at 0.7319 0.7500 0.5475; neighbours 2 V at 2.13 Å, 3 Er at 2.28 Å
Volume 51.7 Å³ per formula unit, formation energy -233 kcal/mol
Same arrangement of atoms: DyCrO2, YCrO2, ScVO2, TbVO2

### ErV2O2
Space group P1 (No. 1), 20 atoms in the conventional cell
Cell: a = 5.353 Å, b = 7.396 Å, c = 7.463 Å, α = 63.19 °, β = 86.34 °, γ = 76.09 °
Er ×1 at 0.8390 0.8237 0.0936; neighbours 6 O at 2.21–2.47 Å
Er ×1 at 0.2356 0.0983 0.2930; neighbours 5 O at 2.22–3.18 Å
Er ×1 at 0.9547 0.3711 0.5651; neighbours 5 O at 2.21–3.13 Å
Er ×1 at 0.4224 0.5386 0.2399; neighbours 5 O at 2.18–2.42 Å
V ×1 at 0.6833 0.0719 0.5687; neighbours 3 O at 1.90–2.11 Å, 3 V at 2.34–2.78 Å
V ×1 at 0.3995 0.6121 0.5980; neighbours 2 O at 2.02–2.23 Å, 4 V at 2.31–2.79 Å
V ×1 at 0.8802 0.7678 0.5411; neighbours 3 O at 1.99–2.10 Å, 4 V at 2.34–2.72 Å
V ×1 at 0.1735 0.9157 0.7492; neighbours 3 O at 1.99–2.36 Å, 3 V at 2.34–2.77 Å
V ×1 at 0.4031 0.1935 0.8385; neighbours 3 O at 2.02–2.15 Å, 4 V at 2.39–2.79 Å
V ×1 at 0.6869 0.2950 0.9905; neighbours 3 O at 2.02–2.24 Å, 2 V at 2.39–2.41 Å
V ×1 at 0.5707 0.6711 0.8374; neighbours 2 O at 1.96–2.11 Å, 5 V at 2.31–2.83 Å
V ×1 at 0.1111 0.5139 0.8908; neighbours 3 O at 1.96–2.40 Å, 5 V at 2.52–2.83 Å
O ×1 at 0.6203 0.2029 0.2846; neighbours 2 V at 1.90–2.02 Å, 2 Er at 2.33–2.36 Å
O ×1 at 0.6606 0.6798 0.3840; neighbours 2 V at 2.02–2.10 Å, 4 Er at 2.21–3.18 Å
O ×1 at 0.1287 0.7886 0.3273; neighbours 2 V at 1.99–2.23 Å, 4 Er at 2.29–3.13 Å
O ×1 at 0.8725 0.7886 0.7994; neighbours 5 V at 1.96–2.08 Å, 1 Er at 2.32 Å
O ×1 at 0.0749 0.2293 0.9807; neighbours 3 V at 1.96–2.02 Å, 2 Er at 2.22–2.85 Å
O ×1 at 0.7959 0.1230 0.8052; neighbours 4 V at 2.07–2.36 Å, 2 Er at 2.21–2.26 Å
O ×1 at 0.4243 0.8641 0.9785; neighbours 3 V at 2.08–2.15 Å, 2 Er at 2.32–2.33 Å
O ×1 at 0.0630 0.4512 0.2344; neighbours 4 Er at 2.18–2.47 Å, 1 V at 2.40 Å
Volume 63.9 Å³ per formula unit, formation energy -217 kcal/mol

### YEr3V4O16
Space group C222 (No. 21), 48 atoms in the conventional cell
Cell: a = 6.248 Å, b = 10.024 Å, c = 10.026 Å
Y ×2 at 0.0000 0.5000 0.5000; neighbours 8 O at 2.29–2.42 Å
Er ×2 at 0.0000 0.0000 0.0000; neighbours 8 O at 2.28–2.41 Å
Er ×4 at 0.2500 0.7500 0.7498; neighbours 8 O at 2.28–2.42 Å
V ×2 at 0.0000 0.0000 0.5000; neighbours 4 O at 1.71 Å
V ×2 at 0.0000 0.5000 0.0000; neighbours 4 O at 1.71 Å
V ×4 at 0.2500 0.2500 0.7510; neighbours 4 O at 1.71 Å
O ×8 at 0.1749 0.9073 0.5926; neighbours 1 V at 1.71 Å, 1 Er at 2.28 Å, 1 Y at 2.42 Å
O ×8 at 0.6754 0.9075 0.0925; neighbours 1 V at 1.71 Å, 2 Er at 2.28–2.41 Å
O ×8 at 0.0742 0.6581 0.3415; neighbours 1 V at 1.71 Å, 1 Y at 2.29 Å, 1 Er at 2.41 Å
O ×8 at 0.0743 0.1573 0.8431; neighbours 1 V at 1.71 Å, 2 Er at 2.28–2.42 Å
Volume 313.9 Å³ per formula unit, formation energy -1781 kcal/mol

### Er2WO6
Space group P2_12_12_1 (No. 19), 36 atoms in the conventional cell
Cell: a = 5.174 Å, b = 8.979 Å, c = 9.820 Å
Er ×4 at 0.9797 0.6028 0.0339; neighbours 8 O at 2.21–3.15 Å
Er ×4 at 0.4637 0.7799 0.3729; neighbours 7 O at 2.25–2.37 Å
W ×4 at 0.9600 0.9944 0.1538; neighbours 6 O at 1.84–2.01 Å
O ×4 at 0.7505 0.0906 0.0054; neighbours 1 W at 2.01 Å, 3 Er at 2.26–2.35 Å
O ×4 at 0.2324 0.1125 0.0669; neighbours 1 W at 1.96 Å, 3 Er at 2.25–2.52 Å
O ×4 at 0.0810 0.8434 0.0291; neighbours 1 W at 1.93 Å, 2 Er at 2.21–2.22 Å
O ×4 at 0.6934 0.8593 0.7641; neighbours 1 W at 1.88 Å, 2 Er at 2.30 Å
O ×4 at 0.3239 0.0477 0.7975; neighbours 1 W at 1.84 Å, 2 Er at 2.27 Å
O ×4 at 0.8206 0.1381 0.6808; neighbours 1 W at 1.90 Å, 3 Er at 2.31–3.15 Å
Volume 114.1 Å³ per formula unit, formation energy -685 kcal/mol

### ErWO5
Space group P2_1/c (No. 14), 28 atoms in the conventional cell
Cell: a = 5.289 Å, b = 12.309 Å, c = 6.823 Å, β = 118.28 °
Er ×4 at 0.3461 0.4391 0.2186; neighbours 8 O at 2.27–2.36 Å
W ×4 at 0.0939 0.1335 0.1539; neighbours 5 O at 1.74–2.51 Å
O ×4 at 0.5328 0.0582 0.4796; neighbours 1 O at 1.53 Å, 2 Er at 2.27 Å, 1 W at 2.51 Å
O ×4 at 0.0192 0.5761 0.1533; neighbours 1 W at 1.83 Å, 2 Er at 2.30–2.36 Å
O ×4 at 0.2927 0.0562 0.0383; neighbours 1 W at 1.85 Å, 2 Er at 2.33 Å
O ×4 at 0.2381 0.2631 0.2451; neighbours 1 W at 1.75 Å, 1 Er at 2.27 Å
O ×4 at 0.2293 0.8405 0.0843; neighbours 1 W at 1.74 Å, 1 Er at 2.34 Å
Volume 97.8 Å³ per formula unit, formation energy -438 kcal/mol

### Er2W3O12
Space group Pbcn (No. 60), 68 atoms in the conventional cell
Cell: a = 13.892 Å, b = 9.984 Å, c = 10.085 Å
Er ×8 at 0.3809 0.2489 0.4668; neighbours 6 O at 2.21–2.25 Å
W ×4 at 0.0000 0.4740 0.2500; neighbours 4 O at 1.77 Å
W ×8 at 0.3569 0.3937 0.1170; neighbours 4 O at 1.77 Å
O ×8 at 0.3598 0.4307 0.5904; neighbours 1 W at 1.77 Å, 1 Er at 2.22 Å
O ×8 at 0.0845 0.4231 0.8330; neighbours 1 W at 1.77 Å, 1 Er at 2.24 Å
O ×8 at 0.9391 0.3730 0.3675; neighbours 1 W at 1.77 Å, 1 Er at 2.22 Å
O ×8 at 0.3334 0.3612 0.2868; neighbours 1 W at 1.77 Å, 1 Er at 2.23 Å
O ×8 at 0.7346 0.3205 0.4821; neighbours 1 W at 1.77 Å, 1 Er at 2.21 Å
O ×8 at 0.4691 0.3220 0.0737; neighbours 1 W at 1.77 Å, 1 Er at 2.25 Å
Volume 349.7 Å³ per formula unit, formation energy -1086 kcal/mol